Relaxed crystal structures (calculated, ±5 kJ/mol per atom)

### BeH3PO5
Space group Pna2_1 (No. 33), 40 atoms in the conventional cell
Cell: a = 8.916 Å, b = 8.365 Å, c = 4.803 Å
Be ×4 at 0.1688 0.5874 0.4528; neighbours 4 O at 1.58–1.69 Å
P ×4 at 0.1710 0.3944 0.9727; neighbours 4 O at 1.49–1.62 Å
H ×4 at 0.9939 0.7995 0.1017; neighbours 1 O at 0.96 Å
H ×4 at 0.0799 0.8917 0.8687; neighbours 1 O at 0.97 Å
H ×4 at 0.1710 0.0811 0.3388; neighbours 1 O at 1.02 Å
O ×4 at 0.9830 0.8796 0.9584; neighbours 2 H at 0.96 Å
O ×4 at 0.0056 0.3844 0.9258; neighbours 1 P at 1.49 Å, 1 Be at 1.58 Å
O ×4 at 0.2201 0.4377 0.2647; neighbours 1 P at 1.51 Å, 1 Be at 1.61 Å
O ×4 at 0.2253 0.5419 0.7803; neighbours 1 H at 1.02 Å, 1 P at 1.62 Å, 1 Be at 1.69 Å
O ×4 at 0.2522 0.7467 0.3680; neighbours 1 P at 1.50 Å, 1 Be at 1.58 Å
Volume 89.5 Å³ per formula unit, formation energy -1971 kJ/mol

---

### BeH8SO8
Space group I-4c2 (No. 120), 72 atoms in the conventional cell
Cell: a = 7.976 Å, c = 10.704 Å
Be ×4 at 0.0000 0.0000 0.5000; neighbours 4 O at 1.61 Å
H ×16 at 0.1257 0.2161 0.6136; neighbours 1 O at 0.98 Å
H ×16 at 0.7307 0.5418 0.1169; neighbours 1 O at 0.99 Å
S ×4 at 0.5000 0.0000 0.2500; neighbours 4 O at 1.47 Å
O ×16 at 0.1383 0.1041 0.5769; neighbours 2 H at 0.98 Å, 1 Be at 1.61 Å
O ×16 at 0.1261 0.4143 0.6721; neighbours 1 S at 1.47 Å
Volume 170.2 Å³ per formula unit, formation energy -2554 kJ/mol

---

### Be4H2Si2O9
Space group Cmc2_1 (No. 36), 68 atoms in the conventional cell
Cell: a = 8.676 Å, b = 15.159 Å, c = 4.548 Å
Be ×8 at 0.8279 0.4469 0.9916; neighbours 4 O at 1.61–1.65 Å
Be ×8 at 0.6735 0.2795 0.9966; neighbours 4 O at 1.63 Å
Si ×8 at 0.8253 0.1139 0.9950; neighbours 4 O at 1.61–1.63 Å
H ×4 at 0.5000 0.1338 0.7002; neighbours 1 O at 0.96 Å
H ×4 at 0.5000 0.1997 0.2136; neighbours 1 O at 0.97 Å
O ×8 at 0.7906 0.1242 0.6465; neighbours 1 Si at 1.62 Å, 2 Be at 1.64 Å
O ×8 at 0.7082 0.0429 0.1414; neighbours 1 Si at 1.62 Å, 2 Be at 1.63 Å
O ×8 at 0.7940 0.2095 0.1464; neighbours 2 Be at 1.63 Å, 1 Si at 1.63 Å
O ×4 at 0.5000 0.4165 0.5576; neighbours 2 Si at 1.61 Å
O ×4 at 0.5000 0.0897 0.5473; neighbours 1 H at 0.96 Å, 2 Be at 1.61 Å
O ×4 at 0.5000 0.2433 0.0585; neighbours 1 H at 0.97 Å, 2 Be at 1.63 Å
Volume 149.5 Å³ per formula unit, formation energy -4641 kJ/mol

---

### BePt2H
Space group Imm2 (No. 44), 8 atoms in the conventional cell
Cell: a = 2.870 Å, b = 6.263 Å, c = 4.792 Å
Be ×2 at 0.0000 0.5000 0.2662; neighbours 2 H at 1.73 Å
H ×2 at 0.5000 0.5000 0.4690; neighbours 2 Be at 1.73 Å, 2 Pt at 1.78 Å
Pt ×4 at 0.0000 0.2757 0.8824; neighbours 1 H at 1.78 Å
Volume 43.1 Å³ per formula unit, formation energy -48 kJ/mol

* * *

Relaxed crystal structures (±0.05 eV/atom)

### RbBeH3
Space group P2_1/m (No. 11), 10 atoms in the conventional cell
Cell: a = 4.715 Å, b = 5.566 Å, c = 7.180 Å, β = 108.01 °
Rb ×2 at 0.4099 0.7500 0.7302; neighbours 9 H at 2.79–3.05 Å
Be ×2 at 0.9956 0.7500 0.2570; neighbours 3 H at 1.39 Å
H ×4 at 0.1359 0.9665 0.3271; neighbours 1 Be at 1.39 Å, 3 Rb at 2.79–3.03 Å
H ×2 at 0.2982 0.2500 0.8670; neighbours 1 Be at 1.40 Å, 3 Rb at 2.79–3.05 Å
Volume 89.6 Å³ per formula unit, formation energy -0.180 eV/atom

---

### BeHf3
Space group I4/mmm (No. 139), 8 atoms in the conventional cell
Cell: a = 4.155 Å, c = 8.731 Å
Hf ×4 at 0.5000 0.0000 0.7500; neighbours 14 Hf at 2.94–4.37 Å, 4 Be at 3.01 Å
Hf ×2 at 0.0000 0.0000 0.5000; neighbours 4 Be at 2.94 Å, 12 Hf at 3.01–4.15 Å
Be ×2 at 0.0000 0.0000 0.0000; neighbours 12 Hf at 2.94–3.01 Å
Volume 75.4 Å³ per formula unit, formation energy 0.123 eV/atom
Same arrangement of atoms: Pr3Au, Ta3Cu

---

### Be13Hf
Space group Fm-3c (No. 226), 112 atoms in the conventional cell
Cell: a = 9.930 Å
Hf ×8 at 0.7500 0.7500 0.2500; neighbours 24 Be at 2.91 Å
Be ×96 at 0.1160 0.1777 0.0000; neighbours 10 Be at 2.11–2.30 Å, 2 Hf at 2.91 Å
Be ×8 at 0.0000 0.5000 0.5000; neighbours 12 Be at 2.11 Å
Volume 122.4 Å³ per formula unit, formation energy -0.185 eV/atom
Same arrangement of atoms: KCd13, LaZn13, Be13La, RbZn13